Crystal structures (calculated, ±1.2 kcal/mol per atom)

### Cu2SmO4
Space group C2/c (No. 15), 28 atoms in the conventional cell
Cell: a = 7.886 Å, b = 9.624 Å, c = 5.660 Å, β = 133.35 °
Sm ×4 at 0.5000 0.3756 0.2500; neighbours 8 O at 2.38–2.42 Å
Cu ×4 at 0.7500 0.2500 0.0000; neighbours 4 O at 1.84 Å
Cu ×4 at 0.0000 0.5000 0.0000; neighbours 4 O at 1.93–1.95 Å
O ×8 at 0.1528 0.3210 0.6921; neighbours 2 Cu at 1.84–1.95 Å, 2 Sm at 2.38–2.42 Å
O ×8 at 0.2856 0.5752 0.9025; neighbours 2 Cu at 1.85–1.93 Å, 2 Sm at 2.41 Å
Volume 78.1 Å³ per formula unit, formation energy -306 kcal/mol

### Na3Al3Ge3O16
Space group P1 (No. 1), 50 atoms in the conventional cell
Cell: a = 9.212 Å, b = 9.223 Å, c = 9.237 Å, α = 90.58 °, β = 90.33 °, γ = 90.26 °
Na ×1 at 0.7077 0.2903 0.2885; neighbours 7 O at 2.29–2.91 Å
Na ×1 at 0.2865 0.2859 0.7141; neighbours 4 O at 2.26–2.96 Å
Na ×1 at 0.2956 0.7037 0.2915; neighbours 5 O at 2.29–2.91 Å
Na ×1 at 0.7934 0.7910 0.2124; neighbours 6 O at 2.28–2.99 Å
Na ×1 at 0.2152 0.7850 0.7911; neighbours 6 O at 2.26–2.95 Å
Na ×1 at 0.7844 0.2204 0.7846; neighbours 6 O at 2.25–3.00 Å
Al ×1 at 0.7555 0.9987 0.5081; neighbours 4 O at 1.72–1.76 Å
Al ×1 at 0.5067 0.7534 0.9995; neighbours 4 O at 1.72–1.75 Å
Al ×1 at 0.0024 0.5049 0.7557; neighbours 4 O at 1.73 Å
Al ×1 at 0.5018 0.2539 0.0058; neighbours 4 O at 1.73–1.75 Å
Al ×1 at 0.0059 0.4994 0.2545; neighbours 4 O at 1.72–1.76 Å
Al ×1 at 0.2561 0.0057 0.4993; neighbours 4 O at 1.72–1.76 Å
Ge ×1 at 0.7551 0.5068 0.0018; neighbours 4 O at 1.72–1.74 Å
Ge ×1 at 0.0038 0.7523 0.5056; neighbours 4 O at 1.72–1.75 Å
Ge ×1 at 0.5061 0.0002 0.7546; neighbours 4 O at 1.72–1.74 Å
Ge ×1 at 0.0038 0.2540 0.5011; neighbours 4 O at 1.71–1.74 Å
Ge ×1 at 0.5009 0.0031 0.2528; neighbours 4 O at 1.71–1.76 Å
Ge ×1 at 0.2553 0.4991 0.0061; neighbours 4 O at 1.71–1.74 Å
O ×1 at 0.6553 0.9482 0.6565; neighbours 1 Ge at 1.72 Å, 1 Al at 1.72 Å, 1 Na at 3.00 Å
O ×1 at 0.6583 0.6563 0.9498; neighbours 1 Ge at 1.72 Å, 1 Al at 1.72 Å, 1 Na at 2.98 Å
O ×1 at 0.9543 0.6554 0.6555; neighbours 1 Ge at 1.72 Å, 1 Al at 1.73 Å, 1 Na at 2.95 Å
O ×1 at 0.6500 0.0556 0.3605; neighbours 1 Ge at 1.76 Å, 1 Al at 1.76 Å, 1 Na at 2.33 Å
O ×1 at 0.6493 0.3621 0.0593; neighbours 1 Ge at 1.74 Å, 1 Al at 1.75 Å, 1 Na at 2.29 Å
O ×1 at 0.9372 0.3602 0.3620; neighbours 1 Ge at 1.73 Å, 1 Al at 1.75 Å, 1 Na at 2.30 Å
O ×1 at 0.3623 0.0610 0.6482; neighbours 1 Ge at 1.74 Å, 1 Al at 1.75 Å, 1 Na at 2.27 Å
O ×1 at 0.3569 0.3554 0.9393; neighbours 1 Ge at 1.74 Å, 1 Al at 1.75 Å, 1 Na at 2.26 Å
O ×1 at 0.0600 0.3579 0.6501; neighbours 1 Ge at 1.74 Å, 1 Al at 1.75 Å, 1 Na at 2.27 Å
O ×1 at 0.3586 0.9381 0.3556; neighbours 1 Ge at 1.73 Å, 1 Al at 1.75 Å, 1 Na at 2.31 Å
O ×1 at 0.3613 0.6476 0.0595; neighbours 1 Ge at 1.74 Å, 1 Al at 1.75 Å, 1 Na at 2.29 Å
O ×1 at 0.0627 0.6490 0.3598; neighbours 1 Ge at 1.73 Å, 1 Al at 1.76 Å, 1 Na at 2.29 Å
O ×1 at 0.5624 0.8579 0.1495; neighbours 1 Ge at 1.74 Å, 1 Al at 1.75 Å, 1 Na at 2.29 Å
O ×1 at 0.8630 0.8580 0.4420; neighbours 1 Ge at 1.73 Å, 1 Al at 1.74 Å, 1 Na at 2.29 Å
O ×1 at 0.8589 0.5600 0.1515; neighbours 1 Ge at 1.74 Å, 1 Al at 1.75 Å, 1 Na at 2.28 Å
O ×1 at 0.4391 0.8599 0.8588; neighbours 1 Ge at 1.73 Å, 1 Al at 1.75 Å, 1 Na at 2.26 Å
O ×1 at 0.1546 0.8562 0.5608; neighbours 1 Ge at 1.75 Å, 1 Al at 1.76 Å, 1 Na at 2.30 Å
O ×1 at 0.1521 0.5582 0.8602; neighbours 1 Ge at 1.74 Å, 1 Al at 1.74 Å, 1 Na at 2.27 Å
O ×1 at 0.4581 0.1554 0.1575; neighbours 1 Ge at 1.71 Å, 1 Al at 1.73 Å, 1 Na at 2.87 Å
O ×1 at 0.1517 0.1526 0.4529; neighbours 1 Ge at 1.71 Å, 1 Al at 1.72 Å, 1 Na at 2.96 Å
O ×1 at 0.1570 0.4522 0.1557; neighbours 1 Ge at 1.71 Å, 1 Al at 1.72 Å, 1 Na at 2.91 Å
O ×1 at 0.5618 0.1487 0.8593; neighbours 1 Ge at 1.74 Å, 1 Al at 1.75 Å, 1 Na at 2.27 Å
O ×1 at 0.8569 0.1514 0.5600; neighbours 1 Ge at 1.74 Å, 1 Al at 1.75 Å, 1 Na at 2.27 Å
O ×1 at 0.8591 0.4409 0.8598; neighbours 1 Ge at 1.74 Å, 1 Al at 1.74 Å, 1 Na at 2.25 Å
O ×1 at 0.8987 0.9198 0.9102; neighbours 2 O at 1.26 Å
O ×1 at 0.8291 0.0629 0.1796; neighbours 2 Na at 2.55–2.58 Å
O ×1 at 0.9603 0.0185 0.8383; neighbours 1 O at 1.27 Å, 1 Na at 2.53 Å
O ×1 at 0.9773 0.8150 0.9481; neighbours 1 O at 1.26 Å, 2 Na at 2.65–2.99 Å
O ×1 at 0.6425 0.5743 0.4111; neighbours 1 O at 1.26 Å, 1 Na at 2.91 Å
O ×1 at 0.3324 0.6668 0.5579; neighbours 2 Na at 2.51–2.64 Å
O ×1 at 0.6513 0.5394 0.5429; neighbours 2 O at 1.26 Å
O ×1 at 0.6392 0.4052 0.5686; neighbours 1 O at 1.27 Å, 2 Na at 2.86–2.96 Å
Volume 392.4 Å³ per formula unit, formation energy -1153 kcal/mol

### Ca2AlCrO5
Space group Ima2 (No. 46), 36 atoms in the conventional cell
Cell: a = 14.093 Å, b = 5.602 Å, c = 5.320 Å
Ca ×8 at 0.3919 0.9695 0.4957; neighbours 8 O at 2.30–2.86 Å
Al ×4 at 0.2500 0.4226 0.4577; neighbours 4 O at 1.74–1.80 Å
Cr ×4 at 0.0000 0.0000 0.0056; neighbours 6 O at 1.94–2.07 Å
O ×4 at 0.2500 0.3520 0.1280; neighbours 2 Al at 1.79 Å, 2 Ca at 2.34 Å
O ×8 at 0.3561 0.9310 0.0229; neighbours 1 Al at 1.74 Å, 1 Cr at 2.07 Å, 3 Ca at 2.30–2.86 Å
O ×8 at 0.0156 0.2472 0.7534; neighbours 2 Cr at 1.94 Å, 4 Ca at 2.42–2.53 Å
Volume 105.0 Å³ per formula unit, formation energy -650 kcal/mol

### HoTe
Space group Fm-3m (No. 225), 8 atoms in the conventional cell
Cell: a = 6.083 Å
Ho ×4 at 0.5000 0.0000 0.0000; neighbours 6 Te at 3.04 Å, 12 Ho at 4.30 Å
Te ×4 at 0.0000 0.5000 0.5000; neighbours 6 Ho at 3.04 Å
Volume 56.3 Å³ per formula unit, formation energy -71 kcal/mol
Same arrangement of atoms: YbAs, GdAs, YP, SrC

### Y2C3O11
Space group P2_1 (No. 4), 32 atoms in the conventional cell
Cell: a = 6.097 Å, b = 9.235 Å, c = 7.693 Å, β = 110.44 °
Y ×2 at 0.6798 0.5114 0.8212; neighbours 8 O at 2.26–2.43 Å
Y ×2 at 0.3378 0.5122 0.1790; neighbours 9 O at 2.27–2.69 Å
C ×2 at 0.0517 0.7585 0.1115; neighbours 3 O at 1.27 Å
C ×2 at 0.4550 0.7571 0.8902; neighbours 3 O at 1.28 Å
C ×2 at 0.7062 0.5709 0.4886; neighbours 3 O at 1.26–1.34 Å
O ×2 at 0.9626 0.6343 0.0549; neighbours 1 C at 1.28 Å, 2 Y at 2.31–2.43 Å
O ×2 at 0.4023 0.6320 0.9352; neighbours 1 C at 1.28 Å, 2 Y at 2.33–2.43 Å
O ×2 at 0.2577 0.7610 0.2356; neighbours 1 C at 1.29 Å, 2 Y at 2.41 Å
O ×2 at 0.5547 0.7623 0.7684; neighbours 1 C at 1.28 Å, 2 Y at 2.39–2.43 Å
O ×2 at 0.9572 0.8793 0.0463; neighbours 1 C at 1.27 Å, 2 Y at 2.36–2.42 Å
O ×2 at 0.4260 0.8760 0.9638; neighbours 1 C at 1.28 Å, 2 Y at 2.34–2.44 Å
O ×2 at 0.5103 0.5148 0.5013; neighbours 1 C at 1.34 Å, 2 Y at 2.31–2.33 Å
O ×2 at 0.8764 0.5889 0.6382; neighbours 1 C at 1.26 Å, 1 Y at 2.26 Å
O ×2 at 0.7044 0.5992 0.3275; neighbours 1 C at 1.26 Å, 1 Y at 2.27 Å
O ×2 at 0.9396 0.8957 0.6531; neighbours 1 O at 1.20 Å, 1 Y at 2.69 Å
O ×2 at 0.8963 0.8722 0.4906; neighbours 1 O at 1.20 Å
Volume 202.9 Å³ per formula unit, formation energy -800 kcal/mol

### KLaZrSnO6
Space group F-43m (No. 216), 40 atoms in the conventional cell
Cell: a = 8.139 Å
K ×4 at 0.2500 0.7500 0.2500; neighbours 12 O at 2.88 Å
La ×4 at 0.7500 0.2500 0.7500; neighbours 12 O at 2.88 Å
Zr ×4 at 0.0000 0.0000 0.5000; neighbours 6 O at 2.05 Å
Sn ×4 at 0.5000 0.0000 0.5000; neighbours 6 O at 2.02 Å
O ×24 at 0.7481 0.0000 0.5000; neighbours 1 Sn at 2.02 Å, 1 Zr at 2.05 Å, 2 La at 2.88 Å, 2 K at 2.88 Å
Volume 134.8 Å³ per formula unit, formation energy -676 kcal/mol
Same arrangement of atoms: BaInHfTiO6, NaSrDyWO6, BaPrEuNbO6, BaCaNiBiO6

### CeCoAl4
Space group Pmma (No. 51), 12 atoms in the conventional cell
Cell: a = 7.592 Å, b = 4.031 Å, c = 6.856 Å
Ce ×2 at 0.7500 0.5000 0.1170; neighbours 4 Co at 2.94–4.02 Å, 12 Al at 3.08–3.26 Å, 4 Ce at 4.03–4.12 Å
Al ×4 at 0.5693 0.0000 0.8005; neighbours 2 Co at 2.56 Å, 6 Al at 2.73–3.00 Å, 4 Ce at 3.20–3.26 Å
Al ×2 at 0.0000 0.5000 0.5000; neighbours 2 Co at 2.30 Å, 8 Al at 2.78–2.93 Å, 2 Ce at 3.24 Å
Al ×2 at 0.2500 0.0000 0.5436; neighbours 2 Co at 2.57 Å, 8 Al at 2.73–3.00 Å, 2 Ce at 3.08 Å
Co ×2 at 0.7500 0.5000 0.6889; neighbours 8 Al at 2.30–2.57 Å, 4 Ce at 2.94–4.02 Å
Volume 104.9 Å³ per formula unit, formation energy -76 kcal/mol

### In2BP3O12
Space group P6_3/m (No. 176), 36 atoms in the conventional cell
Cell: a = 8.148 Å, c = 7.742 Å
In ×4 at 0.3333 0.6667 0.0449; neighbours 6 O at 2.07–2.20 Å
B ×2 at 0.0000 0.0000 0.2500; neighbours 3 O at 1.36 Å
P ×6 at 0.3501 0.3085 0.2500; neighbours 4 O at 1.50–1.58 Å
O ×6 at 0.1259 0.1891 0.2500; neighbours 1 B at 1.36 Å, 1 P at 1.58 Å
O ×6 at 0.3899 0.5142 0.2500; neighbours 1 P at 1.54 Å, 2 In at 2.20 Å
O ×12 at 0.4191 0.2643 0.0861; neighbours 1 P at 1.50 Å, 1 In at 2.07 Å
Volume 222.6 Å³ per formula unit, formation energy -1011 kcal/mol
Same arrangement of atoms: Fe2BP3O12, Cr2BP3O12